Crystal structures (calculated, machine-learned potential, ±0.03 eV/atom)

Na2Hf2SiP2O12
Space group Cc (No. 9), 228 atoms in the conventional cell
Cell: a = 15.389 Å, b = 8.934 Å, c = 22.348 Å, β = 90.25 °
Na ×4 at 0.1812 0.8251 0.2492
Na ×4 at 0.3443 0.3092 0.5901
Na ×4 at 0.6536 0.3270 0.9220
Na ×4 at 0.5058 0.4882 0.5006
Na ×4 at 0.6752 0.9934 0.8339
Na ×4 at 0.3416 0.0317 0.1672
Hf ×4 at 0.9960 0.0033 0.3543
Hf ×4 at 0.5008 0.4955 0.6464
Hf ×4 at 0.6691 0.9984 0.6871
Hf ×4 at 0.6632 0.9986 0.9789
Hf ×4 at 0.3319 0.0054 0.0203
Hf ×4 at 0.3338 0.9943 0.3129
Si ×4 at 0.3532 0.6567 0.2453
Si ×4 at 0.6644 0.7008 0.5803
Si ×4 at 0.1856 0.1520 0.9117
P ×4 at 0.6447 0.6566 0.2561
P ×4 at 0.4984 0.2143 0.2489
P ×4 at 0.8132 0.1430 0.5840
P ×4 at 0.5195 0.1433 0.5840
P ×4 at 0.4805 0.1482 0.9169
P ×4 at 0.3348 0.7102 0.9209
O ×4 at 0.6002 0.6224 0.3156
O ×4 at 0.5166 0.3181 0.3021
O ×4 at 0.4086 0.5920 0.3010
O ×4 at 0.4010 0.3824 0.6832
O ×4 at 0.4868 0.6907 0.6925
O ×4 at 0.0928 0.9183 0.7050
O ×4 at 0.7635 0.1140 0.6419
O ×4 at 0.6779 0.8148 0.6368
O ×4 at 0.5686 0.0917 0.6392
O ×4 at 0.5701 0.8973 0.0277
O ×4 at 0.6557 0.2028 0.0193
O ×4 at 0.7620 0.9233 0.0316
O ×4 at 0.4329 0.0984 0.9727
O ×4 at 0.3467 0.7912 0.9809
O ×4 at 0.2423 0.0714 0.9644
O ×4 at 0.2348 0.8814 0.3489
O ×4 at 0.3240 0.1749 0.3708
O ×4 at 0.4323 0.9048 0.3610
O ×4 at 0.0927 0.9332 0.4135
O ×4 at 0.4129 0.3914 0.4114
O ×4 at 0.4893 0.6805 0.4171
O ×4 at 0.9010 0.0623 0.5846
O ×4 at 0.5819 0.5925 0.5874
O ×4 at 0.5076 0.3141 0.5849
O ×4 at 0.7555 0.9139 0.7475
O ×4 at 0.5798 0.8832 0.7430
O ×4 at 0.6518 0.1750 0.7489
O ×4 at 0.5731 0.0840 0.9155
O ×4 at 0.7511 0.1168 0.9210
O ×4 at 0.6768 0.8299 0.9197
O ×4 at 0.4290 0.9276 0.0834
O ×4 at 0.2536 0.8978 0.0794
O ×4 at 0.3260 0.1888 0.0776
O ×4 at 0.2352 0.0846 0.2546
O ×4 at 0.4175 0.1203 0.2574
O ×4 at 0.3402 0.8377 0.2477
Volume 256.0 Å³ per formula unit, formation energy -3.095 eV/atom

Na3Hf4SiP5O24
Space group P1 (No. 1), 111 atoms in the conventional cell
Cell: a = 8.829 Å, b = 8.859 Å, c = 22.418 Å, α = 89.73 °, β = 89.80 °, γ = 60.13 °
Na: neighbours 6 to 8 O at 2.33–2.93 Å
Hf: neighbours 6 O at 1.94–2.15 Å
Si: neighbours 4 O at 1.60–1.63 Å
P: neighbours 4 O at 1.52–1.54 Å
O: neighbours 0 to 1 P at 1.52–1.54 Å, 1 Hf at 1.94–2.15 Å, 0 to 2 Na at 2.33–2.93 Å, 0 to 1 Si at 1.60–1.63 Å
Volume 506.8 Å³ per formula unit, formation energy -3.088 eV/atom

Na3HfSnSi2PO12
Space group P1 (No. 1), 80 atoms in the conventional cell
Cell: a = 8.961 Å, b = 8.975 Å, c = 12.737 Å, α = 90.69 °, β = 90.07 °, γ = 90.04 °
Na: neighbours 6 to 8 O at 2.33–3.05 Å
Hf: neighbours 6 O at 1.95–2.22 Å
Si: neighbours 4 O at 1.61–1.64 Å
Sn: neighbours 6 O at 1.95–2.17 Å
P: neighbours 4 O at 1.52–1.54 Å
O: neighbours 0 to 1 Si at 1.61–1.64 Å, 0 to 1 Hf at 1.95–2.22 Å, 1 to 3 Na at 2.33–3.05 Å, 0 to 1 Sn at 1.95–2.17 Å, 0 to 1 P at 1.52–1.54 Å
Volume 256.1 Å³ per formula unit, formation energy -2.815 eV/atom

Na7Hf2Sn2Si5PO24
Space group P1 (No. 1), 123 atoms in the conventional cell
Cell: a = 9.010 Å, b = 9.013 Å, c = 21.984 Å, α = 90.20 °, β = 90.16 °, γ = 119.93 °
Na: neighbours 6 to 8 O at 2.33–3.04 Å
Hf: neighbours 6 O at 1.97–2.23 Å
Si: neighbours 4 O at 1.61–1.64 Å
Sn: neighbours 6 O at 1.98–2.14 Å
P: neighbours 4 O at 1.52–1.55 Å
O: neighbours 0 to 1 Si at 1.61–1.64 Å, 0 to 1 Hf at 1.97–2.23 Å, 0 to 3 Na at 2.33–3.04 Å, 0 to 1 Sn at 1.98–2.14 Å, 0 to 1 P at 1.52–1.55 Å
Volume 515.7 Å³ per formula unit, formation energy -2.827 eV/atom

NaHf2Ta2SiP5O24
Space group P1 (No. 1), 105 atoms in the conventional cell
Cell: a = 8.724 Å, b = 8.730 Å, c = 22.494 Å, α = 89.79 °, β = 89.94 °, γ = 60.10 °
Na: neighbours 6 O at 2.39–2.69 Å
Hf: neighbours 6 O at 1.93–2.14 Å
Ta: neighbours 6 O at 1.88–2.03 Å
Si: neighbours 4 O at 1.58–1.65 Å
P: neighbours 4 O at 1.50–1.56 Å
O: neighbours 0 to 1 P at 1.50–1.56 Å, 0 to 1 Ta at 1.88–2.03 Å, 0 to 1 Si at 1.58–1.65 Å, 0 to 1 Hf at 1.93–2.14 Å, 0 to 1 Na at 2.39–2.69 Å
Volume 495.0 Å³ per formula unit, formation energy -2.978 eV/atom

Na3Hf2Ti2SiP5O24
Space group P1 (No. 1), 111 atoms in the conventional cell
Cell: a = 8.676 Å, b = 8.695 Å, c = 22.080 Å, α = 90.19 °, β = 90.12 °, γ = 119.87 °
Na: neighbours 6 to 8 O at 2.34–3.05 Å
Hf: neighbours 6 O at 1.94–2.14 Å
Ti: neighbours 6 O at 1.82–2.06 Å
Si: neighbours 4 O at 1.59–1.64 Å
P: neighbours 4 O at 1.51–1.54 Å
O: neighbours 0 to 1 P at 1.51–1.54 Å, 0 to 1 Ti at 1.82–2.06 Å, 0 to 1 Hf at 1.94–2.14 Å, 0 to 2 Na at 2.34–3.05 Å, 0 to 1 Si at 1.59–1.64 Å
Volume 481.5 Å³ per formula unit, formation energy -2.966 eV/atom